# Crystal structure (calculated, machine-learned potential, ±0.7 kcal/mol per atom)

LiPrCPO7
Space group P1 (No. 1), 22 atoms in the conventional cell
Cell: a = 4.657 Å, b = 6.972 Å, c = 8.046 Å, α = 89.21 °, β = 79.14 °, γ = 86.61 °
Li ×1 at 0.8879 0.3782 0.7870; neighbours 5 O at 1.91–2.16 Å
Li ×1 at 0.1216 0.8710 0.2031; neighbours 5 O at 1.94–2.20 Å
Pr ×1 at 0.0887 0.8558 0.7070; neighbours 8 O at 2.35–2.64 Å
Pr ×1 at 0.9069 0.3384 0.3065; neighbours 8 O at 2.33–2.87 Å
P ×1 at 0.3763 0.3424 0.6015; neighbours 4 O at 1.53–1.55 Å
P ×1 at 0.6280 0.8454 0.4009; neighbours 4 O at 1.53 Å
C ×1 at 0.4712 0.6316 0.9655; neighbours 3 O at 1.22–1.41 Å
C ×1 at 0.5178 0.1390 0.0207; neighbours 3 O at 1.22–1.46 Å
O ×1 at 0.7063 0.0321 0.9384; neighbours 1 C at 1.22 Å, 1 Pr at 2.59 Å
O ×1 at 0.2607 0.7520 0.9812; neighbours 1 C at 1.24 Å, 1 Li at 1.96 Å, 1 Pr at 2.57 Å
O ×1 at 0.7181 0.6285 0.8806; neighbours 1 C at 1.22 Å, 1 Li at 1.97 Å, 1 Pr at 2.61 Å
O ×1 at 0.2220 0.1773 0.7012; neighbours 1 P at 1.53 Å, 1 Li at 2.06 Å, 1 Pr at 2.36 Å
O ×1 at 0.2281 0.5260 0.6867; neighbours 1 P at 1.53 Å, 1 Li at 1.98 Å, 1 Pr at 2.35 Å
O ×1 at 0.6587 0.8453 0.5888; neighbours 1 P at 1.54 Å, 2 Pr at 2.38–2.64 Å
O ×1 at 0.7069 0.3301 0.5990; neighbours 1 P at 1.53 Å, 1 Li at 1.91 Å, 1 Pr at 2.36 Å
O ×1 at 0.2981 0.8518 0.4039; neighbours 1 P at 1.53 Å, 1 Li at 1.95 Å, 1 Pr at 2.45 Å
O ×1 at 0.3484 0.3405 0.4128; neighbours 1 P at 1.55 Å, 2 Pr at 2.37–2.58 Å
O ×1 at 0.7703 0.0202 0.3081; neighbours 1 P at 1.54 Å, 1 Li at 1.94 Å, 1 Pr at 2.34 Å
O ×1 at 0.7896 0.6675 0.3071; neighbours 1 P at 1.54 Å, 1 Li at 2.20 Å, 1 Pr at 2.33 Å
O ×1 at 0.2629 0.1250 0.0938; neighbours 1 C at 1.23 Å, 1 Li at 2.05 Å, 1 Pr at 2.57 Å
O ×1 at 0.6358 0.3263 0.0358; neighbours 1 O at 1.45 Å, 1 C at 1.46 Å, 1 Li at 2.16 Å, 1 Pr at 2.72 Å
O ×1 at 0.3958 0.4711 0.0703; neighbours 1 C at 1.41 Å, 1 O at 1.45 Å, 1 Pr at 2.87 Å
Volume 128.0 Å³ per formula unit, formation energy -635 kcal/mol